## Isostructural QAgAs2, Q = Pr, Nd, Sm and Tb, Pnma (No. 62) (calculated, machine-learned potential, ±0.05 eV/atom)

{"compound": "PrAgAs2", "a (Å)": "20.922", "b (Å)": "4.009", "c (Å)": "4.057", "volume per formula unit (Å³)": "85.1", "energy of formation (eV/atom)": "-0.931"}
{"compound": "NdAgAs2", "a (Å)": "20.853", "b (Å)": "3.994", "c (Å)": "4.036", "volume per formula unit (Å³)": "84.0", "energy of formation (eV/atom)": "-0.925"}
{"compound": "SmAgAs2", "a (Å)": "20.719", "b (Å)": "3.971", "c (Å)": "4.007", "volume per formula unit (Å³)": "82.4", "energy of formation (eV/atom)": "-0.905"}
{"compound": "TbAgAs2", "a (Å)": "20.569", "b (Å)": "3.941", "c (Å)": "3.956", "volume per formula unit (Å³)": "80.2", "energy of formation (eV/atom)": "-0.890"}

## Crystal structures of LaAgAs2 (±3 kJ/mol)

A) Pbcm, 89.0 Å³ per formula unit, energy above the lowest 0.0 kJ/mol
   La: 8 As at 3.07–3.29 Å, 4 Ag at 3.52 Å, 4 La at 4.10 Å
   La: 8 As at 3.04–3.25 Å, 4 Ag at 3.44 Å, 4 La at 4.10 Å
   Ag: 4 As at 2.74 Å, 4 Ag at 2.89–2.92 Å, 4 La at 3.44–3.53 Å
   Ag: 4 As at 2.75 Å, 4 Ag at 2.89–2.92 Å, 4 La at 3.44–3.52 Å
   As: 4 Ag at 2.75 Å, 4 La at 3.05–3.07 Å
   As: 4 Ag at 2.74 Å, 4 La at 3.04–3.09 Å
   As: 2 As at 2.53 Å, 4 La at 3.11–3.29 Å

B) Pbcm, 94.0 Å³ per formula unit, energy above the lowest 76.3 kJ/mol
   La: 8 As at 2.96–3.80 Å, 4 Ag at 3.15–3.67 Å, 4 La at 4.13–4.35 Å
   La: 9 As at 3.11–4.05 Å, 5 Ag at 3.30–4.00 Å, 4 La at 4.13–4.35 Å
   Ag: 5 As at 2.54–2.86 Å, 5 La at 3.15–4.00 Å
   Ag: 4 As at 2.66–2.68 Å, 2 Ag at 2.97 Å, 4 La at 3.21–3.38 Å
   As: 2 As at 2.49–2.56 Å, 2 Ag at 2.58–2.86 Å, 4 La at 3.14–3.80 Å
   As: 2 Ag at 2.68 Å, 4 La at 3.04–3.16 Å
   As: 3 Ag at 2.54–2.66 Å, 5 La at 2.96–4.05 Å

## Relaxed crystal structure (±0.7 kcal/mol per atom)

### Rb2AgAsCl6
Space group Fm-3m (No. 225), 40 atoms in the conventional cell
Cell: a = 10.234 Å
Rb ×8 at 0.2500 0.2500 0.2500; neighbours 12 Cl at 3.62 Å
Ag ×4 at 0.0000 0.5000 0.5000; neighbours 6 Cl at 2.65 Å
As ×4 at 0.0000 0.5000 0.0000; neighbours 6 Cl at 2.47 Å
Cl ×24 at 0.7411 0.0000 0.0000; neighbours 1 As at 2.47 Å, 1 Ag at 2.65 Å, 4 Rb at 3.62 Å
Volume 267.9 Å³ per formula unit, formation energy -315 kcal/mol

## Crystal structures of Ca3Al2As4 (±6 kJ/mol)

A) C2/c, 214.8 Å³ per formula unit, relative energy 0.0 kJ/mol
   Ca: 6 As at 2.89–3.10 Å, 4 Al at 3.43–3.64 Å, 4 Ca at 3.67–3.86 Å
   Ca: 6 As at 2.91–3.36 Å, 2 Al at 3.43–3.64 Å, 6 Ca at 3.67–4.24 Å
   Al: 4 As at 2.43–2.50 Å, 4 Ca at 3.43–3.64 Å
   As: 2 Al at 2.43 Å, 4 Ca at 2.89–3.01 Å
   As: 2 Al at 2.48–2.50 Å, 5 Ca at 3.01–3.36 Å

B) C2/c, 219.1 Å³ per formula unit, relative energy 122.9 kJ/mol
   Ca: 6 As at 2.90–3.11 Å, 4 Ca at 3.58–3.69 Å, 2 Al at 3.71 Å
   Ca: 6 As at 2.86–3.44 Å, 3 Al at 3.32–3.65 Å, 4 Ca at 3.58–4.15 Å
   Al: 4 As at 2.45–2.53 Å, 1 Al at 2.76 Å, 4 Ca at 3.32–3.71 Å
   As: 2 Al at 2.45–2.48 Å, 4 Ca at 2.91–3.33 Å
   As: 2 Al at 2.51–2.53 Å, 5 Ca at 2.86–3.44 Å

## Crystal structures of AlAs (±7 meV/atom)

A) P4/mmm, 38.6 Å³ per formula unit, energy above the lowest 775 meV/atom; a = 2.708 Å, c = 5.264 Å
   Al (0.500, 0.500, 0.500): 2 As at 2.63 Å, 4 Al at 2.71 Å
   As (0.500, 0.500, 0.000): 2 Al at 2.63 Å, 4 As at 2.71 Å
B) Pa-3, 41.5 Å³ per formula unit, energy above the lowest 160 meV/atom; a = 6.924 Å
   Al (0.342, 0.342, 0.342): 4 As at 2.41–2.50 Å
   As (0.142, 0.142, 0.142): 4 Al at 2.41–2.50 Å
C) Fm-3m, 35.9 Å³ per formula unit, energy above the lowest 334 meV/atom; a = 5.234 Å
   Al (0.000, 0.000, 0.000): 6 As at 2.62 Å
   As (0.000, 0.500, 0.000): 6 Al at 2.62 Å
D) F-43m, 45.1 Å³ per formula unit, energy above the lowest 0 meV/atom; a = 5.651 Å
   Al (0.750, 0.250, 0.750): 4 As at 2.45 Å
   As (0.500, 0.500, 0.500): 4 Al at 2.45 Å

## Crystal structures of Cu2AlAsO12 (±10 kJ/mol)

A) C2/c, 190.4 Å³ per formula unit, relative energy 193.3 kJ/mol; a = 12.119 Å, b = 9.955 Å, c = 6.571 Å, β = 106.2 °
   Al: 6 O at 1.83–1.98 Å
   Cu: 4 O at 1.81–1.85 Å
   As: 4 O at 1.67–1.72 Å
   O: 0 to 1 As at 1.67–1.72 Å, 0 to 1 Al at 1.83–1.98 Å, 0 to 2 Cu at 1.81–1.85 Å, 0 to 1 O at 1.19 Å
B) P1, 213.7 Å³ per formula unit, relative energy 0.0 kJ/mol; a = 6.913 Å, b = 8.317 Å, c = 8.323 Å, α = 82.8 °, β = 71.0 °, γ = 70.9 °
   Al: 4 O at 1.71–1.82 Å
   Cu: 4 O at 1.79–2.10 Å
   As: 4 O at 1.66–1.70 Å
   O: 0 to 1 As at 1.66–1.70 Å, 0 to 1 Al at 1.71–1.82 Å, 0 to 2 Cu at 1.79–2.10 Å, 0 to 1 O at 1.20 Å

## Isostructural Na3XBAsO7, X = V, Cr, Mn, Fe, Co, Ni and Cu, P2_1/m (No. 11) (±0.03 eV/atom)

{"compound": "Na3VBAsO7", "a (Å)": "5.280", "b (Å)": "6.622", "c (Å)": "8.989", "β (°)": "91.6", "X–O distance (Å)": "1.93", "energy of formation (eV/atom)": "-2.226"}
{"compound": "Na3CrBAsO7", "a (Å)": "5.252", "b (Å)": "6.604", "c (Å)": "8.934", "β (°)": "91.9", "X–O distance (Å)": "1.94", "energy of formation (eV/atom)": "-2.185"}
{"compound": "Na3MnBAsO7", "a (Å)": "5.174", "b (Å)": "7.037", "c (Å)": "8.776", "β (°)": "92.0", "X–O distance (Å)": "1.92", "energy of formation (eV/atom)": "-2.129"}
{"compound": "Na3FeBAsO7", "a (Å)": "5.247", "b (Å)": "6.715", "c (Å)": "8.945", "β (°)": "91.4", "X–O distance (Å)": "1.96", "energy of formation (eV/atom)": "-2.053"}
{"compound": "Na3CoBAsO7", "a (Å)": "5.203", "b (Å)": "6.409", "c (Å)": "8.920", "β (°)": "92.5", "X–O distance (Å)": "1.88", "energy of formation (eV/atom)": "-1.951"}
{"compound": "Na3NiBAsO7", "a (Å)": "5.120", "b (Å)": "6.826", "c (Å)": "8.811", "β (°)": "92.3", "X–O distance (Å)": "1.88", "energy of formation (eV/atom)": "-1.909"}
{"compound": "Na3CuBAsO7", "a (Å)": "5.205", "b (Å)": "6.518", "c (Å)": "9.028", "β (°)": "91.7", "X–O distance (Å)": "1.98", "energy of formation (eV/atom)": "-1.793"}

## Relaxed crystal structures (±0.05 eV per atom)

### B2AsCl2
Space group P-1 (No. 2), 20 atoms in the conventional cell
Cell: a = 6.804 Å, b = 7.079 Å, c = 10.599 Å, α = 99.81 °, β = 99.09 °, γ = 118.24 °
B ×2; neighbours 3 B at 1.69–1.74 Å, 1 Cl at 1.76 Å, 1 As at 2.11 Å
B ×2; neighbours 2 B at 1.74 Å, 1 Cl at 1.75 Å, 2 As at 2.14–2.16 Å
B ×2; neighbours 2 B at 1.74 Å, 1 Cl at 1.76 Å, 2 As at 2.15 Å
B ×2; neighbours 3 B at 1.69–1.75 Å, 1 Cl at 1.76 Å, 1 As at 2.10 Å
As ×2; neighbours 3 B at 2.10–2.16 Å, 1 As at 2.44 Å
As ×2; neighbours 3 B at 2.11–2.15 Å, 1 As at 2.44 Å
Cl ×2; neighbours 1 B at 1.75 Å
Cl ×2; neighbours 1 B at 1.76 Å
Cl ×2; neighbours 1 B at 1.76 Å
Cl ×2; neighbours 1 B at 1.76 Å
Volume 106.5 Å³ per formula unit, formation energy -2.48 eV per formula unit

### PtP2O7
Space group P2_1/c (No. 14), 40 atoms in the conventional cell
Cell: a = 7.066 Å, b = 7.853 Å, c = 9.380 Å, β = 113.17 °
P ×4; neighbours 4 O at 1.51–1.59 Å
P ×4; neighbours 4 O at 1.52–1.58 Å
Pt ×2; neighbours 6 O at 1.96–1.98 Å
Pt ×2; neighbours 6 O at 1.98 Å
O ×4; neighbours 2 P at 1.58 Å
O ×4; neighbours 1 P at 1.52 Å, 1 Pt at 1.98 Å
O ×4; neighbours 1 P at 1.52 Å, 1 Pt at 1.98 Å
O ×4; neighbours 1 P at 1.52 Å, 1 Pt at 1.98 Å
O ×4; neighbours 1 P at 1.52 Å, 1 Pt at 1.97 Å
O ×4; neighbours 1 P at 1.51 Å, 1 Pt at 1.96 Å
O ×4; neighbours 1 P at 1.52 Å, 1 Pt at 1.98 Å
Volume 119.6 Å³ per formula unit, formation energy -18.44 eV per formula unit

### TbPdSi
Space group Pnma (No. 62), 36 atoms in the conventional cell
Cell: a = 20.889 Å, b = 4.313 Å, c = 7.398 Å
Tb ×4; neighbours 6 Pd at 2.93–3.07 Å, 6 Si at 3.08–3.19 Å, 6 Tb at 3.54–4.31 Å
Tb ×4; neighbours 6 Si at 2.95–3.08 Å, 6 Pd at 3.09–3.17 Å, 6 Tb at 3.51–4.31 Å
Tb ×4; neighbours 6 Pd at 2.89–3.09 Å, 6 Si at 3.00–3.18 Å, 8 Tb at 3.51–4.80 Å
Si ×4; neighbours 4 Pd at 2.50–2.79 Å, 6 Tb at 2.96–3.17 Å
Si ×4; neighbours 3 Pd at 2.50–2.55 Å, 1 Si at 2.60 Å, 6 Tb at 2.95–3.19 Å
Si ×4; neighbours 3 Pd at 2.50–2.58 Å, 1 Si at 2.60 Å, 6 Tb at 2.95–3.18 Å
Pd ×4; neighbours 3 Si at 2.50–2.55 Å, 6 Tb at 2.93–3.15 Å, 1 Pd at 2.98 Å
Pd ×4; neighbours 4 Si at 2.51–2.79 Å, 6 Tb at 2.95–3.17 Å
Pd ×4; neighbours 3 Si at 2.50 Å, 6 Tb at 2.89–3.16 Å, 1 Pd at 2.98 Å
Volume 55.5 Å³ per formula unit, formation energy -3.11 eV per formula unit